Crystal structures (calculated, ±3 kJ/mol per atom)

### NaCo4EuO12
Space group C2 (No. 5), 36 atoms in the conventional cell
Cell: a = 6.886 Å, b = 6.843 Å, c = 8.389 Å, β = 90.15 °
Na ×2 at 0.0000 0.9976 0.0000; neighbours 8 O at 2.31–2.47 Å
Eu ×2 at 0.0000 0.5092 0.5000; neighbours 12 O at 2.37–3.22 Å
Co ×4 at 0.2498 0.2503 0.1948; neighbours 5 O at 1.81–1.83 Å
Co ×4 at 0.2486 0.2503 0.7615; neighbours 6 O at 1.80–1.88 Å
O ×4 at 0.1649 0.4937 0.2526; neighbours 2 Co at 1.83–1.86 Å, 1 Eu at 2.37 Å
O ×4 at 0.8367 0.5063 0.2512; neighbours 2 Co at 1.83–1.85 Å, 1 Eu at 2.37 Å
O ×4 at 0.9917 0.8345 0.2493; neighbours 2 Co at 1.82–1.88 Å, 1 Na at 2.37 Å, 1 Eu at 3.06 Å
O ×4 at 0.0088 0.1626 0.2399; neighbours 2 Co at 1.81–1.87 Å, 1 Na at 2.31 Å, 1 Eu at 3.22 Å
O ×4 at 0.2439 0.2512 0.5464; neighbours 1 Co at 1.80 Å, 2 Eu at 2.45–2.47 Å
O ×4 at 0.7535 0.7510 0.9796; neighbours 2 Co at 1.81–1.83 Å, 2 Na at 2.40–2.47 Å
Volume 197.6 Å³ per formula unit, formation energy -1649 kJ/mol

### K2DyNb5O15
Space group P4bm (No. 100), 46 atoms in the conventional cell
Cell: a = 12.425 Å, c = 3.993 Å
K ×4 at 0.6694 0.1694 0.4805; neighbours 13 O at 2.73–3.49 Å
Dy ×2 at 0.0000 0.0000 0.4151; neighbours 12 O at 2.35–3.07 Å
Nb ×2 at 0.5000 0.0000 0.9542; neighbours 6 O at 1.79–2.20 Å
Nb ×8 at 0.2126 0.0765 0.9711; neighbours 6 O at 1.84–2.19 Å
O ×8 at 0.1906 0.0736 0.5146; neighbours 2 Nb at 1.84–2.19 Å, 1 Dy at 2.57 Å, 2 K at 3.21–3.49 Å
O ×4 at 0.2176 0.7176 0.0095; neighbours 2 Nb at 1.96 Å, 2 K at 2.73–2.90 Å
O ×2 at 0.5000 0.0000 0.5053; neighbours 2 Nb at 1.79–2.20 Å, 2 K at 2.98 Å
O ×8 at 0.0617 0.1315 0.0375; neighbours 2 Nb at 2.01 Å, 2 Dy at 2.35–3.07 Å, 1 K at 3.32 Å
O ×8 at 0.3423 0.9981 0.0123; neighbours 2 Nb at 1.89–1.97 Å, 2 K at 2.80–2.98 Å
Volume 308.2 Å³ per formula unit, formation energy -6541 kJ/mol

### AgGa6Sb7Te8Cl24
Space group P1 (No. 1), 46 atoms in the conventional cell
Cell: a = 11.619 Å, b = 11.992 Å, c = 12.235 Å, α = 111.89 °, β = 111.57 °, γ = 101.28 °
Ga ×1 at 0.9699 0.7942 0.2144; neighbours 4 Cl at 2.15–2.20 Å
Ga ×1 at 0.0283 0.2047 0.7830; neighbours 4 Cl at 2.14–2.21 Å
Ga ×1 at 0.6231 0.3378 0.7608; neighbours 4 Cl at 2.16–2.21 Å
Ga ×1 at 0.3793 0.6664 0.2356; neighbours 4 Cl at 2.15–2.19 Å
Ga ×1 at 0.0837 0.2821 0.3883; neighbours 4 Cl at 2.15–2.19 Å
Ga ×1 at 0.9179 0.7173 0.6131; neighbours 4 Cl at 2.15–2.19 Å
Ag ×1 at 0.0238 0.4732 0.0360; neighbours 6 Cl at 2.57–3.07 Å
Sb ×1 at 0.6467 0.7251 0.9053; neighbours 3 Te at 2.84–2.91 Å
Sb ×1 at 0.3563 0.2732 0.0937; neighbours 3 Te at 2.84–2.90 Å
Sb ×1 at 0.5014 0.9997 0.0011; neighbours 6 Te at 3.00–3.02 Å
Sb ×1 at 0.6468 0.9640 0.7453; neighbours 3 Te at 2.85 Å
Sb ×1 at 0.3530 0.0361 0.2551; neighbours 3 Te at 2.85 Å
Sb ×1 at 0.2899 0.6971 0.6319; neighbours 3 Te at 2.85 Å
Sb ×1 at 0.7109 0.3050 0.3709; neighbours 3 Te at 2.85 Å
Te ×1 at 0.3953 0.9700 0.7229; neighbours 3 Sb at 2.85–3.01 Å
Te ×1 at 0.6058 0.0320 0.2799; neighbours 3 Sb at 2.85–3.01 Å
Te ×1 at 0.5342 0.6877 0.6327; neighbours 3 Sb at 2.86–2.91 Å
Te ×1 at 0.4649 0.3128 0.3662; neighbours 3 Sb at 2.86–2.90 Å
Te ×1 at 0.7635 0.9988 0.0117; neighbours 3 Sb at 2.84–3.00 Å
Te ×1 at 0.2376 0.9998 0.9876; neighbours 3 Sb at 2.84–3.01 Å
Te ×1 at 0.6135 0.2910 0.1134; neighbours 3 Sb at 2.85–3.02 Å
Te ×1 at 0.3897 0.7090 0.8882; neighbours 3 Sb at 2.85–3.01 Å
Cl ×1 at 0.1224 0.1569 0.2342; neighbours 1 Ga at 2.19 Å
Cl ×1 at 0.8773 0.8406 0.7666; neighbours 1 Ga at 2.19 Å
Cl ×1 at 0.2796 0.4128 0.5661; neighbours 1 Ga at 2.19 Å
Cl ×1 at 0.7224 0.5880 0.4337; neighbours 1 Ga at 2.19 Å
Cl ×1 at 0.9686 0.7925 0.0351; neighbours 1 Ga at 2.18 Å
Cl ×1 at 0.0299 0.2042 0.9637; neighbours 1 Ga at 2.21 Å, 1 Ag at 3.03 Å
Cl ×1 at 0.9597 0.1723 0.4367; neighbours 1 Ga at 2.15 Å
Cl ×1 at 0.0428 0.8319 0.5691; neighbours 1 Ga at 2.15 Å
Cl ×1 at 0.5207 0.4248 0.8630; neighbours 1 Ga at 2.16 Å
Cl ×1 at 0.4828 0.5776 0.1371; neighbours 1 Ga at 2.15 Å
Cl ×1 at 0.9415 0.5986 0.1919; neighbours 1 Ga at 2.20 Å, 1 Ag at 2.57 Å
Cl ×1 at 0.0474 0.4028 0.8201; neighbours 1 Ga at 2.19 Å, 1 Ag at 2.59 Å
Cl ×1 at 0.1534 0.9389 0.3916; neighbours 1 Ga at 2.15 Å
Cl ×1 at 0.8456 0.0582 0.6070; neighbours 1 Ga at 2.14 Å
Cl ×1 at 0.7572 0.2795 0.8903; neighbours 1 Ga at 2.21 Å, 1 Ag at 2.86 Å
Cl ×1 at 0.2407 0.7207 0.1073; neighbours 1 Ga at 2.19 Å, 1 Ag at 3.07 Å
Cl ×1 at 0.7319 0.4717 0.7200; neighbours 1 Ga at 2.17 Å
Cl ×1 at 0.2608 0.5273 0.2676; neighbours 1 Ga at 2.19 Å, 1 Ag at 2.87 Å
Cl ×1 at 0.9788 0.3909 0.3121; neighbours 1 Ga at 2.18 Å
Cl ×1 at 0.0223 0.6064 0.6852; neighbours 1 Ga at 2.18 Å
Cl ×1 at 0.4874 0.1553 0.5747; neighbours 1 Ga at 2.18 Å
Cl ×1 at 0.5117 0.8446 0.4254; neighbours 1 Ga at 2.17 Å
Cl ×1 at 0.7863 0.8212 0.2098; neighbours 1 Ga at 2.20 Å
Cl ×1 at 0.2125 0.1833 0.7870; neighbours 1 Ga at 2.19 Å
Volume 1357.4 Å³ per formula unit, formation energy -4155 kJ/mol